## Crystal structures (computed, from a machine-learned potential, ±0.03 eV/atom)

Sr2La2Mn4O11
Space group I4/mmm (No. 139), 38 atoms in the conventional cell
Cell: a = 5.520 Å, c = 15.205 Å
Sr ×4 at 0.0000 0.5000 0.0000; neighbours 10 O at 2.72–2.76 Å
La ×4 at 0.0000 0.5000 0.2500; neighbours 12 O at 2.73–2.76 Å
Mn ×4 at 0.5000 0.5000 0.3728; neighbours 5 O at 1.88–1.99 Å
Mn ×4 at 0.5000 0.5000 0.8796; neighbours 6 O at 1.83–2.02 Å
O ×16 at 0.7587 0.7587 0.8759; neighbours 2 Mn at 1.88–2.02 Å, 2 Sr at 2.72 Å, 2 La at 2.73 Å
O ×4 at 0.5000 0.5000 0.2420; neighbours 2 Mn at 1.85–1.99 Å, 4 La at 2.76 Å
O ×2 at 0.5000 0.5000 0.0000; neighbours 2 Mn at 1.83 Å, 4 Sr at 2.76 Å
Volume 231.7 Å³ per formula unit, formation energy -2.777 eV/atom

SrLa3Mn4O12
Space group R-3c (No. 167), 120 atoms in the conventional cell
Cell: a = 10.987 Å, c = 13.261 Å
Sr ×6 at 0.0000 0.0000 0.7500; neighbours 12 O at 2.53–3.03 Å
La ×18 at 0.8318 0.6667 0.4167; neighbours 12 O at 2.47–3.02 Å
Mn ×6 at 0.0000 0.0000 0.5000; neighbours 6 O at 1.95 Å
Mn ×18 at 0.5000 0.0000 0.5000; neighbours 6 O at 1.94 Å
O ×36 at 0.4425 0.8360 0.5858; neighbours 2 Mn at 1.95 Å, 3 La at 2.47–3.02 Å, 1 Sr at 2.77 Å
O ×18 at 0.9424 0.3333 0.5833; neighbours 2 Mn at 1.95 Å, 3 La at 2.48–2.73 Å, 1 Sr at 3.03 Å
O ×18 at 0.0000 0.2303 0.7500; neighbours 2 Mn at 1.94 Å, 1 Sr at 2.53 Å, 3 La at 2.74–2.95 Å
Volume 231.0 Å³ per formula unit, formation energy -2.908 eV/atom
Same arrangement of atoms: CaLa3Mn4O12, BaLa3Mn4O12

Sr3La5Mn8O24
Space group C2 (No. 5), 80 atoms in the conventional cell
Cell: a = 10.854 Å, b = 10.936 Å, c = 9.375 Å, β = 124.75 °
Sr ×2 at 0.0000 0.1242 0.0000; neighbours 12 O at 2.54–2.98 Å
Sr ×2 at 0.0000 0.3765 0.5000; neighbours 12 O at 2.54–3.01 Å
Sr ×2 at 0.0000 0.6246 0.0000; neighbours 12 O at 2.55–2.94 Å
La ×4 at 0.7512 0.3750 0.0023; neighbours 12 O at 2.48–2.99 Å
La ×2 at 0.0000 0.8747 0.5000; neighbours 12 O at 2.48–2.91 Å
La ×4 at 0.2496 0.6250 0.4991; neighbours 12 O at 2.48–2.99 Å
Mn ×4 at 0.6255 0.6255 0.7509; neighbours 6 O at 1.93–1.95 Å
Mn ×4 at 0.1253 0.6245 0.7505; neighbours 6 O at 1.93–1.95 Å
Mn ×4 at 0.8759 0.3750 0.7508; neighbours 6 O at 1.93–1.95 Å
Mn ×4 at 0.6251 0.3750 0.2493; neighbours 6 O at 1.93–1.95 Å
O ×4 at 0.2508 0.6480 0.0002; neighbours 2 Mn at 1.93 Å, 2 La at 2.48–2.99 Å, 2 Sr at 2.72–2.73 Å
O ×4 at 0.7684 0.2586 0.2699; neighbours 2 Mn at 1.93 Å, 2 Sr at 2.54–2.94 Å, 2 La at 2.70–2.72 Å
O ×4 at 0.9759 0.2382 0.7254; neighbours 2 Mn at 1.94 Å, 2 La at 2.48–2.98 Å, 2 Sr at 2.73 Å
O ×4 at 0.7446 0.3976 0.4999; neighbours 2 Mn at 1.95 Å, 3 La at 2.49–2.98 Å, 1 Sr at 2.78 Å
O ×4 at 0.0223 0.7410 0.2762; neighbours 2 Mn at 1.94 Å, 3 La at 2.49–2.99 Å, 1 Sr at 2.77 Å
O ×4 at 0.2276 0.7615 0.7280; neighbours 2 Mn at 1.95 Å, 3 La at 2.49–2.73 Å, 1 Sr at 2.98 Å
O ×4 at 0.5233 0.4861 0.7691; neighbours 2 Mn at 1.95 Å, 3 La at 2.49–2.99 Å, 1 Sr at 2.77 Å
O ×4 at 0.7323 0.5094 0.2339; neighbours 2 Mn at 1.93 Å, 2 Sr at 2.54–2.92 Å, 2 La at 2.71 Å
O ×2 at 0.0000 0.8573 0.0000; neighbours 2 Mn at 1.93 Å, 2 Sr at 2.55–2.92 Å, 2 La at 2.72 Å
O ×2 at 0.0000 0.1016 0.5000; neighbours 2 Mn at 1.95 Å, 3 La at 2.48–2.72 Å, 1 Sr at 3.01 Å
O ×4 at 0.0215 0.4891 0.7713; neighbours 2 Mn at 1.94 Å, 2 La at 2.49–2.96 Å, 2 Sr at 2.71 Å
O ×4 at 0.2337 0.5080 0.2332; neighbours 2 Mn at 1.94 Å, 1 Sr at 2.55 Å, 3 La at 2.72–2.91 Å
O ×2 at 0.0000 0.3561 0.0000; neighbours 2 Mn at 1.93 Å, 2 Sr at 2.54–2.94 Å, 2 La at 2.72 Å
O ×2 at 0.0000 0.6103 0.5000; neighbours 2 Mn at 1.94 Å, 1 Sr at 2.56 Å, 3 La at 2.72–2.89 Å
Volume 457.1 Å³ per formula unit, formation energy -2.856 eV/atom

SrLa3Mn4O12
Space group Im-3m (No. 229), 40 atoms in the conventional cell
Cell: a = 7.717 Å
Sr ×2 at 0.5000 0.5000 0.5000; neighbours 12 O at 2.77 Å
La ×6 at 0.0000 0.0000 0.5000; neighbours 12 O at 2.69–2.73 Å
Mn ×8 at 0.2500 0.7500 0.2500; neighbours 6 O at 1.93 Å
O ×24 at 0.0000 0.7462 0.2538; neighbours 2 Mn at 1.93 Å, 3 La at 2.69–2.73 Å, 1 Sr at 2.77 Å
Volume 229.8 Å³ per formula unit, formation energy -2.894 eV/atom
Same arrangement of atoms: BaCo4La3O12, BaLa3Mn4O12

SrLaMnO3
Space group Imm2 (No. 44), 12 atoms in the conventional cell
Cell: a = 3.525 Å, b = 3.869 Å, c = 13.262 Å
Sr ×2 at 0.5000 0.5000 0.1314; neighbours 7 O at 2.45–2.69 Å
La ×2 at 0.0000 0.0000 0.3390; neighbours 7 O at 2.40–2.63 Å
Mn ×2 at 0.0000 0.0000 0.9922; neighbours 4 O at 1.94–2.34 Å
O ×2 at 0.5000 0.5000 0.3160; neighbours 1 Mn at 2.34 Å, 1 Sr at 2.45 Å, 4 La at 2.63 Å
O ×2 at 0.0000 0.0000 0.1581; neighbours 1 Mn at 2.20 Å, 1 La at 2.40 Å, 4 Sr at 2.64 Å
O ×2 at 0.5000 0.0000 0.4782; neighbours 2 Mn at 1.94 Å, 2 La at 2.55 Å, 2 Sr at 2.69 Å
Volume 90.4 Å³ per formula unit, formation energy -2.787 eV/atom

Sr4LaMn5O13
Space group Cm (No. 8), 92 atoms in the conventional cell
Cell: a = 17.446 Å, b = 7.536 Å, c = 8.651 Å, β = 90.79 °
Sr ×2 at 0.6983 0.0000 0.3093; neighbours 11 O at 2.62–2.99 Å
Sr ×2 at 0.7000 0.5000 0.3160; neighbours 11 O at 2.61–3.17 Å
Sr ×2 at 0.3012 0.0000 0.6842; neighbours 11 O at 2.59–3.12 Å
Sr ×2 at 0.3022 0.5000 0.6897; neighbours 11 O at 2.60–2.97 Å
Sr ×2 at 0.6035 0.0000 0.8886; neighbours 9 O at 2.51–2.79 Å
Sr ×2 at 0.6043 0.5000 0.8900; neighbours 9 O at 2.52–2.85 Å
Sr ×2 at 0.3949 0.0000 0.1099; neighbours 9 O at 2.51–2.82 Å
Sr ×2 at 0.3952 0.5000 0.1103; neighbours 9 O at 2.50–2.76 Å
La ×2 at 0.5016 0.0000 0.4855; neighbours 12 O at 2.54–3.27 Å
La ×2 at 0.4989 0.5000 0.5163; neighbours 12 O at 2.53–3.28 Å
Mn ×4 at 0.6516 0.2502 0.6049; neighbours 6 O at 1.89–2.14 Å
Mn ×4 at 0.3494 0.7499 0.3948; neighbours 6 O at 1.87–2.05 Å
Mn ×4 at 0.5524 0.7449 0.1969; neighbours 5 O at 1.91–2.02 Å
Mn ×4 at 0.4462 0.2454 0.8045; neighbours 5 O at 1.87–2.03 Å
Mn ×4 at 0.7495 0.7455 0.0000; neighbours 4 O at 1.86–1.92 Å
O ×4 at 0.2552 0.2580 0.4960; neighbours 2 Mn at 1.87–2.05 Å, 4 Sr at 2.60–2.66 Å
O ×4 at 0.5938 0.2737 0.4156; neighbours 2 Mn at 1.92–2.02 Å, 2 La at 2.54–2.69 Å, 2 Sr at 2.67–2.91 Å
O ×4 at 0.4065 0.2278 0.5831; neighbours 2 Mn at 1.90–2.03 Å, 2 La at 2.54–2.68 Å, 2 Sr at 2.67–2.90 Å
O ×2 at 0.5519 0.0000 0.1922; neighbours 2 Mn at 1.92 Å, 1 La at 2.70 Å, 3 Sr at 2.73–2.82 Å
O ×2 at 0.5376 0.5000 0.1465; neighbours 2 Mn at 1.91 Å, 3 Sr at 2.50–3.17 Å, 1 La at 3.28 Å
O ×2 at 0.4603 0.0000 0.8531; neighbours 2 Mn at 1.91 Å, 3 Sr at 2.51–3.12 Å, 1 La at 3.27 Å
O ×2 at 0.4453 0.5000 0.8092; neighbours 2 Mn at 1.92 Å, 3 Sr at 2.69–2.85 Å, 1 La at 2.71 Å
O ×4 at 0.6497 0.2550 0.0895; neighbours 2 Mn at 1.92–1.95 Å, 4 Sr at 2.64–2.83 Å
O ×4 at 0.3488 0.2439 0.9113; neighbours 2 Mn at 1.90–1.95 Å, 4 Sr at 2.63–2.83 Å
O ×4 at 0.7052 0.2316 0.8039; neighbours 2 Mn at 1.86–1.95 Å, 4 Sr at 2.60–2.83 Å
O ×4 at 0.2950 0.2669 0.1961; neighbours 2 Mn at 1.87–1.96 Å, 4 Sr at 2.59–2.81 Å
O ×4 at 0.5446 0.2563 0.7221; neighbours 2 Mn at 1.87–2.14 Å, 2 Sr at 2.55–2.61 Å, 2 La at 2.67–2.91 Å
O ×4 at 0.4522 0.2437 0.2826; neighbours 2 Mn at 1.91–2.05 Å, 2 Sr at 2.56–2.63 Å, 2 La at 2.68–2.91 Å
O ×2 at 0.6388 0.0000 0.5878; neighbours 2 Mn at 1.90 Å, 1 La at 2.54 Å, 3 Sr at 2.64–2.97 Å
O ×2 at 0.6563 0.5000 0.6168; neighbours 2 Mn at 1.89 Å, 3 Sr at 2.54–2.72 Å, 1 La at 2.87 Å
O ×2 at 0.3464 0.0000 0.3828; neighbours 2 Mn at 1.89 Å, 3 Sr at 2.52–2.74 Å, 1 La at 2.84 Å
O ×2 at 0.3633 0.5000 0.4089; neighbours 2 Mn at 1.90 Å, 1 La at 2.53 Å, 3 Sr at 2.65–2.99 Å
Volume 284.3 Å³ per formula unit, formation energy -2.674 eV/atom

Sr3LaMn2O8
Space group Amm2 (No. 38), 28 atoms in the conventional cell
Cell: a = 5.433 Å, b = 5.434 Å, c = 12.323 Å
Sr ×2 at 0.0000 0.0000 0.3568; neighbours 9 O at 2.46–2.72 Å
Sr ×2 at 0.0000 0.5000 0.1406; neighbours 9 O at 2.46–2.73 Å
Sr ×2 at 0.5000 0.0000 0.1434; neighbours 9 O at 2.44–2.73 Å
La ×2 at 0.5000 0.5000 0.3601; neighbours 9 O at 2.40–2.73 Å
Mn ×2 at 0.5000 0.5000 0.0014; neighbours 6 O at 1.91–2.02 Å
Mn ×2 at 0.0000 0.0000 0.0023; neighbours 6 O at 1.91–1.99 Å
O ×2 at 0.0000 0.0000 0.1575; neighbours 1 Mn at 1.91 Å, 5 Sr at 2.46–2.72 Å
O ×2 at 0.5000 0.5000 0.1652; neighbours 1 Mn at 2.02 Å, 1 La at 2.40 Å, 4 Sr at 2.73 Å
O ×2 at 0.5000 0.0000 0.3416; neighbours 1 Mn at 1.97 Å, 3 Sr at 2.44–2.72 Å, 2 La at 2.73 Å
O ×2 at 0.0000 0.5000 0.3405; neighbours 1 Mn at 1.99 Å, 3 Sr at 2.46–2.72 Å, 2 La at 2.73 Å
O ×8 at 0.2552 0.7480 0.4977; neighbours 2 Mn at 1.91–1.93 Å, 1 La at 2.54 Å, 3 Sr at 2.61–2.63 Å
Volume 181.9 Å³ per formula unit, formation energy -2.918 eV/atom

SrLa2Mn3O9
Space group P-3c1 (No. 165), 30 atoms in the conventional cell
Cell: a = 5.478 Å, c = 13.244 Å
Sr ×2 at 0.0000 0.0000 0.7500; neighbours 12 O at 2.54–2.94 Å
La ×4 at 0.3333 0.6667 0.0854; neighbours 12 O at 2.48–3.00 Å
Mn ×2 at 0.0000 0.0000 0.0000; neighbours 6 O at 1.94 Å
Mn ×4 at 0.3333 0.6667 0.3328; neighbours 6 O at 1.94–1.95 Å
O ×12 at 0.7837 0.1219 0.0804; neighbours 2 Mn at 1.94 Å, 3 La at 2.48–3.00 Å, 1 Sr at 2.77 Å
O ×6 at 0.4633 0.4633 0.7500; neighbours 2 Mn at 1.94 Å, 2 Sr at 2.54–2.94 Å, 2 La at 2.70 Å
Volume 172.1 Å³ per formula unit, formation energy -2.876 eV/atom
Same arrangement of atoms: BaLa2Mn3O9, CaLa2Mn3O9, PbLa2Mn3O9